# Bond lengths by coordination number (computed, from a machine-learned potential)

bond     neighbours  average length, median (Å)  average length, middle 80% (Å)  crystals  example
V(IV)–F  6           1.83                        1.81–1.86                       63        Li2VF6

# Polymorphs of Li3VO3F (±7 meV/atom)

1) P1, 67.6 Å³ per formula unit, relative energy 38 meV/atom; a = 7.039 Å, b = 7.056 Å, c = 7.057 Å, α = 109.7 °, β = 109.1 °, γ = 109.4 °
   Li: 0 to 3 F at 1.97–2.17 Å, 3 to 6 O at 1.91–2.32 Å
   V: 5 O at 1.72–2.13 Å, 1 F at 2.07–2.12 Å
   O: 1 to 3 V at 1.72–2.13 Å, 3 to 5 Li at 1.91–2.32 Å
   F: 5 Li at 1.97–2.17 Å, 1 V at 2.07–2.12 Å

2) C2/c, 66.8 Å³ per formula unit, relative energy 0 meV/atom; a = 8.309 Å, b = 7.883 Å, c = 9.082 Å, β = 116.0 °
   Li: 1 to 2 F at 1.92–2.16 Å, 4 to 5 O at 1.98–2.15 Å
   V: 5 O at 1.74–2.00 Å, 1 F at 2.22 Å, 1 V at 2.61 Å
   O: 1 to 2 V at 1.74–2.00 Å, 4 to 5 Li at 1.98–2.15 Å
   F: 5 Li at 1.92–2.16 Å, 1 V at 2.22 Å

3) P1, 67.6 Å³ per formula unit, relative energy 37 meV/atom; a = 7.044 Å, b = 7.057 Å, c = 7.062 Å, α = 109.9 °, β = 108.8 °, γ = 109.6 °
   Li: 3 to 6 O at 1.93–2.29 Å, 0 to 3 F at 1.95–2.15 Å
   V: 5 O at 1.72–2.12 Å, 1 F at 2.06–2.12 Å
   O: 1 to 3 V at 1.72–2.12 Å, 3 to 5 Li at 1.93–2.29 Å
   F: 5 Li at 1.95–2.15 Å, 1 V at 2.06–2.12 Å

# Crystal structures (±0.04 eV per atom)

### Li2VOF4
Space group P1 (No. 1), 32 atoms in the conventional cell
Cell: a = 3.750 Å, b = 6.421 Å, c = 14.443 Å, α = 90.48 °, β = 90.06 °, γ = 90.07 °
Li ×1; neighbours 5 F at 1.96–2.08 Å
Li ×1; neighbours 4 F at 1.84–2.00 Å
Li ×1; neighbours 4 F at 1.82–2.04 Å
Li ×1; neighbours 4 F at 1.89–2.18 Å, 1 O at 2.30 Å
Li ×1; neighbours 5 F at 1.93–2.24 Å
Li ×1; neighbours 5 F at 1.83–2.33 Å
Li ×1; neighbours 5 F at 1.84–2.30 Å
Li ×1; neighbours 5 F at 1.96–2.09 Å
V ×1; neighbours 2 O at 1.67–2.19 Å, 4 F at 1.82–2.15 Å
V ×1; neighbours 3 F at 1.77–1.90 Å, 3 O at 1.88–1.93 Å
V ×1; neighbours 3 F at 1.77–1.92 Å, 3 O at 1.88–1.92 Å
V ×1; neighbours 2 O at 1.59–2.12 Å, 4 F at 1.90–2.00 Å
O ×1; neighbours 3 V at 1.67–2.19 Å
O ×1; neighbours 3 V at 1.88–1.93 Å
O ×1; neighbours 3 V at 1.89–1.92 Å
O ×1; neighbours 1 V at 1.59 Å, 1 Li at 2.30 Å
F ×1; neighbours 4 Li at 1.83–1.99 Å
F ×1; neighbours 2 Li at 1.89–2.00 Å, 1 V at 2.00 Å
F ×1; neighbours 1 V at 1.77 Å, 1 Li at 2.09 Å
F ×1; neighbours 1 V at 1.82 Å, 2 Li at 2.03–2.24 Å
F ×1; neighbours 1 V at 1.90 Å, 2 Li at 2.00–2.09 Å
F ×1; neighbours 1 V at 1.82 Å, 1 Li at 1.95 Å
F ×1; neighbours 1 V at 1.88 Å, 2 Li at 2.01–2.04 Å
F ×1; neighbours 4 Li at 1.83–1.99 Å
F ×1; neighbours 4 Li at 1.82–2.05 Å
F ×1; neighbours 1 V at 1.86 Å, 2 Li at 2.01–2.19 Å
F ×1; neighbours 1 V at 1.92 Å, 3 Li at 1.98–2.30 Å
F ×1; neighbours 1 V at 1.90 Å, 3 Li at 2.00–2.33 Å
F ×1; neighbours 1 V at 1.77 Å, 1 Li at 2.03 Å
F ×1; neighbours 1 V at 1.88 Å, 2 Li at 1.93–2.16 Å
F ×1; neighbours 3 V at 1.93–2.15 Å
F ×1; neighbours 4 Li at 1.83–1.96 Å
Volume 86.9 Å³ per formula unit, formation energy -23.41 eV per formula unit

### ZnAl2O4
Space group Imma (No. 74), 28 atoms in the conventional cell
Cell: a = 5.637 Å, b = 5.738 Å, c = 8.109 Å
Al ×4; neighbours 4 O at 1.78–1.82 Å
Al ×4; neighbours 6 O at 1.88–1.95 Å
Zn ×4; neighbours 6 O at 2.03–2.08 Å
O ×8; neighbours 2 Al at 1.78–1.88 Å, 2 Zn at 2.03 Å
O ×8; neighbours 3 Al at 1.82–1.95 Å, 1 Zn at 2.08 Å
Volume 65.6 Å³ per formula unit, formation energy -20.70 eV per formula unit

### Rb2Pt4U6Se17
Space group P4/mnc (No. 128), 58 atoms in the conventional cell
Cell: a = 10.599 Å, c = 13.332 Å
Rb ×4; neighbours 9 Se at 3.36–3.60 Å
U ×4; neighbours 8 Se at 2.90–2.98 Å
U ×8; neighbours 7 Se at 2.80–2.94 Å
Pt ×8; neighbours 4 Se at 2.46–2.48 Å
Se ×16; neighbours 1 Pt at 2.48 Å, 3 U at 2.90–2.98 Å, 1 Rb at 3.56 Å
Se ×16; neighbours 1 Pt at 2.46 Å, 2 U at 2.80–2.90 Å, 1 Rb at 3.36 Å
Se ×2; neighbours 4 U at 2.91 Å, 2 Rb at 3.60 Å
Volume 748.8 Å³ per formula unit, formation energy -36.81 eV per formula unit